Relaxed crystal structures (calculated, machine-learned potential, ±3 kJ/mol per atom)

### BaCdP2O7
Space group P-1 (No. 2), 22 atoms in the conventional cell
Cell: a = 5.628 Å, b = 7.000 Å, c = 7.589 Å, α = 78.55 °, β = 89.68 °, γ = 86.65 °
Ba ×2 at 0.7654 0.7642 0.5644; neighbours 10 O at 2.64–3.08 Å
Cd ×2 at 0.7871 0.6496 0.1001; neighbours 6 O at 2.20–2.52 Å
P ×2 at 0.2790 0.8347 0.9051; neighbours 4 O at 1.50–1.61 Å
P ×2 at 0.2801 0.7313 0.3001; neighbours 4 O at 1.51–1.60 Å
O ×2 at 0.5240 0.7396 0.8822; neighbours 1 P at 1.52 Å, 1 Cd at 2.20 Å, 1 Ba at 2.74 Å
O ×2 at 0.2309 0.0330 0.7896; neighbours 1 P at 1.50 Å, 1 Cd at 2.52 Å, 1 Ba at 2.78 Å
O ×2 at 0.0876 0.6893 0.8921; neighbours 1 P at 1.54 Å, 2 Cd at 2.30–2.42 Å, 1 Ba at 3.03 Å
O ×2 at 0.5075 0.6013 0.3099; neighbours 1 P at 1.52 Å, 1 Cd at 2.22 Å, 2 Ba at 2.87–3.05 Å
O ×2 at 0.9364 0.3922 0.6853; neighbours 1 P at 1.53 Å, 1 Cd at 2.22 Å, 2 Ba at 2.71–2.86 Å
O ×2 at 0.7332 0.1253 0.8925; neighbours 2 P at 1.60 Å
O ×2 at 0.7261 0.1424 0.5604; neighbours 1 P at 1.51 Å, 3 Ba at 2.64–3.08 Å
Volume 146.3 Å³ per formula unit, formation energy -2884 kJ/mol

### BaCdVP2O9
Space group Pbca (No. 61), 112 atoms in the conventional cell
Cell: a = 8.803 Å, b = 8.870 Å, c = 19.309 Å
Ba ×8 at 0.3182 0.9795 0.5821; neighbours 10 O at 2.66–3.15 Å
V ×8 at 0.0014 0.6418 0.7744; neighbours 5 O at 1.59–1.99 Å
Cd ×8 at 0.6801 0.1239 0.0896; neighbours 4 O at 2.17–2.27 Å
P ×8 at 0.9431 0.2104 0.5223; neighbours 4 O at 1.52–1.55 Å
P ×8 at 0.2526 0.8896 0.7541; neighbours 4 O at 1.53–1.55 Å
O ×8 at 0.3513 0.7013 0.2040; neighbours 1 P at 1.53 Å, 1 V at 1.96 Å, 1 Ba at 2.86 Å
O ×8 at 0.4029 0.3770 0.9611; neighbours 1 P at 1.55 Å, 1 Cd at 2.19 Å, 2 Ba at 2.75–2.76 Å
O ×8 at 0.1469 0.4823 0.8043; neighbours 1 P at 1.55 Å, 1 V at 1.99 Å, 1 Cd at 2.27 Å
O ×8 at 0.0446 0.6963 0.0577; neighbours 1 P at 1.55 Å, 1 Cd at 2.17 Å, 2 Ba at 2.91–3.15 Å
O ×8 at 0.9066 0.6723 0.9429; neighbours 1 P at 1.52 Å, 2 Ba at 2.66–2.87 Å
O ×8 at 0.4858 0.3619 0.1922; neighbours 1 V at 1.59 Å, 1 Ba at 2.95 Å
O ×8 at 0.8086 0.3858 0.0472; neighbours 1 P at 1.54 Å, 1 Cd at 2.27 Å, 1 Ba at 2.86 Å
O ×8 at 0.1587 0.7903 0.8026; neighbours 1 P at 1.53 Å, 1 V at 1.99 Å
O ×8 at 0.8411 0.4925 0.7928; neighbours 1 P at 1.53 Å, 1 V at 1.97 Å, 1 Ba at 2.80 Å
Volume 188.5 Å³ per formula unit, formation energy -3611 kJ/mol

### Ba2CdReO6
Space group I4/mmm (No. 139), 20 atoms in the conventional cell
Cell: a = 5.897 Å, c = 8.204 Å
Ba ×4 at 0.5000 0.0000 0.2500; neighbours 12 O at 2.93–2.95 Å
Cd ×2 at 0.5000 0.5000 0.5000; neighbours 6 O at 2.23 Å
Re ×2 at 0.5000 0.5000 0.0000; neighbours 6 O at 1.87–1.94 Å
O ×8 at 0.7321 0.2679 0.0000; neighbours 1 Re at 1.94 Å, 1 Cd at 2.23 Å, 4 Ba at 2.93 Å
O ×4 at 0.5000 0.5000 0.7725; neighbours 1 Re at 1.87 Å, 1 Cd at 2.24 Å, 4 Ba at 2.95 Å
Volume 142.6 Å³ per formula unit, formation energy -2250 kJ/mol